Ta3Ru polymorphs (computed, from a machine-learned potential, ±0.6 kcal/mol)

1) Cmmm, 67.1 Å³ per formula unit, relative energy 10.5 kcal/mol; a = 3.297 Å, b = 4.650 Å, c = 8.759 Å
   Ta (0.500, 0.000, 0.765): 4 Ru at 2.64–3.11 Å, 11 Ta at 2.84–4.12 Å
   Ta (0.500, 0.500, 0.500): 14 Ta at 2.84–3.30 Å
   Ru (0.000, 0.000, 0.000): 8 Ta at 2.64–3.11 Å, 6 Ru at 2.85–3.30 Å
2) Fm-3m, 66.0 Å³ per formula unit, relative energy 0.0 kcal/mol; a = 6.416 Å
   Ta (0.250, 0.250, 0.250): 10 Ta at 2.78–3.21 Å, 4 Ru at 2.78 Å
   Ta (0.000, 0.500, 0.000): 8 Ta at 2.78 Å, 6 Ru at 3.21 Å
   Ru (0.000, 0.000, 0.000): 14 Ta at 2.78–3.21 Å

* * *

Isostructural ZTaRu2, Z = Sc, Ti, V and Fe, Fm-3m (No. 225) (±1.2 kcal/mol per atom)

compound  a (Å)  volume per formula unit (Å³)  formation energy (kcal/mol)
ScTaRu2   6.312  62.9                          -60
TiTaRu2   6.210  59.9                          -52
VTaRu2    6.155  58.3                          -27
FeTaRu2   6.131  57.6                          -23

* * *

Isostructural Ta2XRu, X = Cr, Mo and W, Fm-3m (No. 225) (±0.05 eV per atom)

Ta2CrRu: a 6.234 Å; volume per formula unit 60.6 Å³; X–Ta distance 2.70 Å; formation energy from the elements -1.19 eV per formula unit. Ta2MoRu: a 6.344 Å; volume per formula unit 63.8 Å³; X–Ta distance 2.75 Å; formation energy from the elements -1.58 eV per formula unit. Ta2WRu: a 6.359 Å; volume per formula unit 64.3 Å³; X–Ta distance 2.75 Å; formation energy from the elements -1.21 eV per formula unit.

* * *

TaRuB polymorphs (±1.9 kJ/mol)

A) Pbam, 36.0 Å³ per formula unit, relative energy 0.0 kJ/mol
   Ta: 4 to 6 B at 2.33–2.68 Å, 4 to 8 Ru at 2.71–2.87 Å, 5 to 7 Ta at 2.93–3.58 Å
   B: 0 to 2 B at 1.87–1.89 Å, 3 to 6 Ta at 2.33–2.68 Å, 1 to 6 Ru at 2.21–2.48 Å
   Ru: 3 B at 2.21–2.48 Å, 5 Ru at 2.69–3.14 Å, 6 Ta at 2.71–2.87 Å
B) Pmma, 36.0 Å³ per formula unit, relative energy 3.8 kJ/mol
   Ta: 5 B at 2.38–2.64 Å, 6 Ru at 2.70–2.86 Å, 6 Ta at 2.97–3.60 Å
   B: 0 to 1 B at 1.93 Å, 3 to 6 Ta at 2.38–2.64 Å, 2 to 6 Ru at 2.23–2.40 Å
   Ru: 3 to 4 B at 2.23–2.40 Å, 4 to 5 Ru at 2.70–3.19 Å, 6 Ta at 2.70–2.86 Å

* * *

Mixtures of solids and their lowest-energy products at 0 K

RuTe2 + Pt: no products of lower energy found
TbBr3 + SbBr3: no products of lower energy found
3 PbO2 + 12 K -> 3 K2O + 2 KPb + K4PbO3   -339 ± 10 kcal/mol
RbI + Ti: no products of lower energy found
Cs2Se + Ag: no products of lower energy found
3 PtCl2 + 2 Ho -> 3 Pt + 2 HoCl3   -368 ± 5 kcal/mol

* * *

RuTe2 + 2 Hf -> HfRu + HfTe2   -324 ± 18 kJ/mol
NaCl + Re: no products of lower energy found
SnS2 + WS2: no products of lower energy found
IrS2 + Yb2S3: no products of lower energy found
RuTe2 + ZnTe: no products of lower energy found
MoCl4 + 2 Ba -> Mo + 2 BaCl2   -1267 ± 13 kJ/mol